# Crystal structures of AlH12N3O15 (computed, machine-learned potential, ±20 kJ/mol)

a) Ia-3, 314.9 Å³ per formula unit, energy above the lowest 13.8 kJ/mol; a = 13.607 Å
   Al: 6 O at 1.88 Å
   H: 1 O at 0.98 Å
   N: 3 O at 1.22–1.26 Å
   O: 0 to 2 H at 0.98 Å, 0 to 1 Al at 1.88 Å, 0 to 1 N at 1.22–1.26 Å

b) C2/c, 287.3 Å³ per formula unit, energy above the lowest 0.0 kJ/mol; a = 11.194 Å, b = 12.073 Å, c = 8.530 Å, β = 94.5 °
   Al: 6 O at 1.87–1.88 Å
   H: 1 O at 0.98 Å
   N: 3 O at 1.24–1.27 Å
   O: 0 to 2 H at 0.98 Å, 0 to 1 Al at 1.87–1.88 Å, 0 to 1 N at 1.24–1.27 Å

---

# Crystal structures of AlH3 (±0.6 kcal/mol)

a) R-3c, 32.1 Å³ per formula unit, relative energy 0.0 kcal/mol; a = 4.361 Å, c = 11.701 Å
   Al (0.333, 0.667, 0.167): 6 H at 1.70 Å
   H (0.303, 0.970, 0.083): 2 Al at 1.70 Å
b) Fd-3m, 44.4 Å³ per formula unit, relative energy 1.8 kcal/mol; a = 8.925 Å; origin choice 2
   Al (0.000, 0.750, 0.250): 6 H at 1.70 Å
   H (0.375, 0.875, 0.680): 2 Al at 1.70 Å
c) Pnnm, 37.0 Å³ per formula unit, relative energy 1.9 kcal/mol; a = 5.341 Å, b = 7.284 Å, c = 5.702 Å
   Al (0.712, 0.913, 0.500): 6 H at 1.66–1.75 Å
   Al (0.500, 0.000, 0.000): 6 H at 1.70–1.73 Å
   H (0.297, 0.086, 0.799): 2 Al at 1.70 Å
   H (0.600, 0.138, 0.500): 2 Al at 1.71–1.75 Å
   H (0.321, 0.803, 0.000): 2 Al at 1.68–1.73 Å
   H (0.000, 0.000, 0.500): 2 Al at 1.66 Å
d) Cmcm, 37.7 Å³ per formula unit, relative energy 1.0 kcal/mol; a = 6.406 Å, b = 10.920 Å, c = 6.471 Å
   Al (0.250, 0.750, 0.000): 6 H at 1.69 Å
   Al (0.500, 0.000, 0.000): 6 H at 1.69 Å
   H (0.308, 0.102, 0.054): 2 Al at 1.69 Å
   H (0.500, 0.715, 0.061): 2 Al at 1.69 Å
   H (0.500, 0.952, 0.250): 2 Al at 1.70 Å
   H (0.297, 0.289, 0.250): 2 Al at 1.70 Å

---

# Crystal structures of AlH4P2O8F (±7 meV/atom)

A) P2_1/c, 158.8 Å³ per formula unit, relative energy 3 meV/atom; a = 8.639 Å, b = 4.742 Å, c = 15.568 Å, β = 95.1 °
   Al: 2 F at 1.82 Å, 4 O at 1.83–1.92 Å
   P: 4 O at 1.49–1.57 Å
   H: 1 O at 0.97–0.99 Å
   O: 1 P at 1.49–1.57 Å, 0 to 1 Al at 1.83–1.92 Å, 0 to 1 H at 0.97–0.99 Å
   F: 2 Al at 1.82 Å
B) Pc, 155.0 Å³ per formula unit, relative energy 0 meV/atom; a = 8.386 Å, b = 4.768 Å, c = 15.726 Å, β = 99.7 °
   Al: 2 F at 1.82–1.83 Å, 4 O at 1.83–1.91 Å
   P: 4 O at 1.49–1.58 Å
   H: 1 O at 0.97 Å
   O: 0 to 1 H at 0.97 Å, 1 P at 1.49–1.58 Å, 0 to 1 Al at 1.83–1.91 Å
   F: 2 Al at 1.82–1.83 Å

---

# Crystal structures of AlH4PO6

1) P2_1/c, 102.5 Å³ per formula unit, energy above the lowest 2 meV/atom; a = 5.170 Å, b = 9.435 Å, c = 9.847 Å, β = 121.4 °
   Al: 6 O at 1.85–1.95 Å
   P: 4 O at 1.53 Å
   H: 1 O at 0.97 Å
   O: 0 to 1 P at 1.53 Å, 1 Al at 1.85–1.95 Å, 0 to 2 H at 0.97 Å
2) Pbca, 99.7 Å³ per formula unit, energy above the lowest 0 meV/atom; a = 8.511 Å, b = 9.572 Å, c = 9.789 Å
   Al: 6 O at 1.85–1.96 Å
   P: 4 O at 1.52 Å
   H: 1 O at 0.97–0.99 Å
   O: 0 to 1 P at 1.52 Å, 1 Al at 1.85–1.96 Å, 0 to 2 H at 0.97–0.99 Å

---

# Crystal structures of AlHO2 (±3 kJ/mol)

1) Pnma, 29.1 Å³ per formula unit, relative energy 4.5 kJ/mol; a = 8.420 Å, b = 2.841 Å, c = 4.859 Å
   Al (0.649, 0.750, 0.391): 6 O at 1.85–2.00 Å
   H (0.929, 0.250, 0.367): 1 O at 0.99 Å
   O (0.002, 0.250, 0.209): 1 H at 0.99 Å, 3 Al at 1.94–2.00 Å
   O (0.259, 0.250, 0.953): 3 Al at 1.85 Å
2) Pnma, 32.1 Å³ per formula unit, relative energy 9.4 kJ/mol; a = 12.289 Å, b = 2.850 Å, c = 3.664 Å
   Al (0.567, 0.250, 0.251): 6 O at 1.86–1.94 Å
   H (0.221, 0.750, 0.067): 1 O at 0.96 Å
   O (0.960, 0.750, 0.251): 4 Al at 1.86–1.94 Å
   O (0.168, 0.750, 0.259): 1 H at 0.96 Å, 2 Al at 1.88 Å
3) Pnma, 29.2 Å³ per formula unit, relative energy 0.0 kJ/mol; a = 9.379 Å, b = 2.833 Å, c = 4.391 Å
   Al (0.355, 0.750, 0.954): 6 O at 1.84–1.97 Å
   H (0.588, 0.750, 0.591): 1 O at 0.99 Å
   O (0.699, 0.750, 0.289): 3 Al at 1.84 Å
   O (0.554, 0.750, 0.804): 1 H at 0.99 Å, 3 Al at 1.97 Å
4) Pmc2_1, 28.1 Å³ per formula unit, relative energy 86.0 kJ/mol; a = 3.771 Å, b = 3.869 Å, c = 3.858 Å
   Al (0.500, 0.761, 0.782): 6 O at 1.88–1.98 Å
   H (0.000, 0.572, 0.549): 1 O at 0.99 Å
   O (0.500, 0.248, 0.773): 4 Al at 1.88–1.98 Å
   O (0.000, 0.274, 0.254): 1 H at 0.99 Å, 2 Al at 1.89 Å
5) Cmc2_1, 31.8 Å³ per formula unit, relative energy 2.8 kJ/mol; a = 2.856 Å, b = 12.095 Å, c = 3.686 Å
   Al (0.000, 0.182, 0.748): 6 O at 1.87–1.94 Å
   H (0.500, 0.024, 0.562): 1 O at 0.98 Å
   O (0.500, 0.290, 0.748): 4 Al at 1.87–1.94 Å
   O (0.500, 0.080, 0.753): 1 H at 0.98 Å, 2 Al at 1.88 Å
6) Pmn2_1, 28.0 Å³ per formula unit, relative energy 10.9 kJ/mol; a = 2.823 Å, b = 4.224 Å, c = 4.697 Å
   Al (0.000, 0.278, 0.493): 6 O at 1.85–2.04 Å
   H (0.000, 0.188, 0.974): 1 O at 1.01 Å
   O (0.500, 0.499, 0.653): 3 Al at 1.85 Å
   O (0.500, 0.003, 0.346): 1 H at 1.01 Å, 3 Al at 1.95–2.04 Å

---

# Crystal structures of AlInO3 (±0.8 kcal/mol)

a) Pnma, 48.1 Å³ per formula unit, relative energy 1.3 kcal/mol; a = 5.212 Å, b = 7.355 Å, c = 5.023 Å
   Al (0.000, 0.000, 0.000): 6 O at 1.90–1.94 Å
   In (0.444, 0.750, 0.019): 8 O at 2.11–2.63 Å
   O (0.954, 0.250, 0.113): 2 Al at 1.94 Å, 2 In at 2.11–2.18 Å
   O (0.700, 0.560, 0.197): 2 Al at 1.90 Å, 3 In at 2.13–2.63 Å
b) Amm2, 75.2 Å³ per formula unit, relative energy 10.4 kcal/mol; a = 3.100 Å, b = 5.647 Å, c = 8.586 Å
   Al (0.500, 0.000, 0.953): 4 O at 1.74–1.79 Å
   In (0.000, 0.500, 0.804): 5 O at 2.09–2.11 Å
   O (0.500, 0.241, 0.342): 1 Al at 1.74 Å, 2 In at 2.09 Å
   O (0.000, 0.500, 0.558): 2 Al at 1.79 Å, 1 In at 2.11 Å
c) P6_3/mmc, 53.5 Å³ per formula unit, relative energy 0.0 kcal/mol; a = 3.232 Å, c = 11.830 Å
   Al (0.333, 0.667, 0.750): 5 O at 1.87 Å
   In (0.000, 0.000, 0.500): 8 O at 2.16–2.96 Å
   O (0.000, 0.000, 0.750): 3 Al at 1.87 Å, 2 In at 2.96 Å
   O (0.333, 0.667, 0.909): 1 Al at 1.88 Å, 3 In at 2.16 Å